Relaxed crystal structures (computed, from a machine-learned potential, ±1.2 kcal/mol per atom)

K2GaH8B5O14
Space group P2_1 (No. 4), 60 atoms in the conventional cell
Cell: a = 6.875 Å, b = 13.679 Å, c = 6.876 Å, β = 93.71 °
K ×2 at 0.4362 0.1415 0.3926; neighbours 9 O at 2.71–3.45 Å
K ×2 at 0.8926 0.8582 0.9352; neighbours 9 O at 2.71–3.48 Å
Ga ×2 at 0.3789 1.0000 0.8788; neighbours 4 O at 1.82 Å
B ×2 at 0.7538 0.0803 0.8017; neighbours 3 O at 1.34–1.40 Å
B ×2 at 0.3015 0.9197 0.2536; neighbours 3 O at 1.34–1.40 Å
B ×2 at 0.8143 0.2500 0.6860; neighbours 4 O at 1.46–1.48 Å
B ×2 at 0.7245 0.3652 0.4139; neighbours 3 O at 1.34–1.39 Å
B ×2 at 0.9137 0.6347 0.2244; neighbours 3 O at 1.34–1.39 Å
H ×2 at 0.3605 0.3615 0.5367; neighbours 1 O at 0.96 Å
H ×2 at 0.0358 0.6378 0.8594; neighbours 1 O at 0.96 Å
H ×2 at 0.1856 0.2925 0.5711; neighbours 1 O at 0.98 Å
H ×2 at 0.0706 0.7073 0.6855; neighbours 1 O at 0.98 Å
H ×2 at 0.5739 0.2863 0.0511; neighbours 1 O at 0.97 Å
H ×2 at 0.5509 0.7137 0.0738; neighbours 1 O at 0.97 Å
H ×2 at 0.8637 0.9536 0.4533; neighbours 1 O at 0.96 Å
H ×2 at 0.9533 0.0464 0.3660; neighbours 1 O at 0.96 Å
O ×2 at 0.6389 0.0050 0.8449; neighbours 1 B at 1.34 Å, 1 Ga at 1.82 Å, 1 K at 2.71 Å
O ×2 at 0.3448 0.9950 0.1387; neighbours 1 B at 1.34 Å, 1 Ga at 1.82 Å, 1 K at 2.71 Å
O ×2 at 0.9550 0.0653 0.8360; neighbours 2 B at 1.39 Å, 1 K at 2.95 Å
O ×2 at 0.3357 0.9348 0.4548; neighbours 2 B at 1.39 Å, 1 K at 2.95 Å
O ×2 at 0.6894 0.1675 0.7281; neighbours 2 B at 1.36–1.46 Å, 1 K at 2.82 Å
O ×2 at 0.2277 0.8326 0.1891; neighbours 2 B at 1.36–1.46 Å, 1 K at 2.82 Å
O ×2 at 0.7802 0.2745 0.4776; neighbours 2 B at 1.36–1.48 Å, 1 K at 3.01 Å
O ×2 at 0.9774 0.7255 0.2801; neighbours 2 B at 1.36–1.47 Å, 1 K at 3.01 Å
O ×2 at 0.7271 0.3873 0.2236; neighbours 1 B at 1.34 Å, 1 Ga at 1.83 Å, 1 K at 2.93 Å
O ×2 at 0.7235 0.6126 0.2272; neighbours 1 B at 1.34 Å, 1 Ga at 1.83 Å, 1 K at 2.93 Å
O ×2 at 0.2553 0.3257 0.4705; neighbours 2 H at 0.96–0.98 Å, 2 K at 2.88–2.94 Å
O ×2 at 0.9697 0.6745 0.7554; neighbours 2 H at 0.96 Å, 2 K at 2.87–2.94 Å
O ×2 at 0.4529 0.2500 0.0471; neighbours 2 H at 0.97 Å, 2 K at 2.81 Å
O ×2 at 0.8468 0.0007 0.3492; neighbours 2 H at 0.96 Å, 2 K at 3.45–3.48 Å
Volume 322.6 Å³ per formula unit, formation energy -1404 kcal/mol

---

KGaH3BP2O10
Space group P1 (No. 1), 36 atoms in the conventional cell
Cell: a = 6.947 Å, b = 8.597 Å, c = 8.890 Å, α = 73.41 °, β = 67.92 °, γ = 78.48 °
K ×1 at 0.7174 0.4298 0.7750; neighbours 1 H at 2.57 Å, 7 O at 2.67–3.04 Å
K ×1 at 0.2772 0.5418 0.2480; neighbours 10 O at 2.63–3.38 Å, 1 H at 2.74 Å
Ga ×1 at 0.3342 0.0382 0.5426; neighbours 4 O at 1.76–1.90 Å
Ga ×1 at 0.0249 0.4818 0.0005; neighbours 4 O at 1.87–2.02 Å
B ×1 at 0.2471 0.9953 0.0131; neighbours 2 O at 1.44–1.49 Å, 2 P at 1.99 Å
B ×1 at 0.7645 0.9813 0.9991; neighbours 2 O at 1.45–1.50 Å, 2 P at 2.00 Å
P ×1 at 0.0455 0.1891 0.9684; neighbours 1 H at 1.42 Å, 1 O at 1.63 Å, 1 B at 2.00 Å
P ×1 at 0.4987 0.0568 0.8148; neighbours 1 H at 1.41 Å, 2 O at 1.53–1.56 Å, 1 B at 1.99 Å
P ×1 at 0.5102 0.9284 0.1990; neighbours 1 H at 1.41 Å, 2 O at 1.52–1.57 Å, 1 B at 2.00 Å
P ×1 at 0.9695 0.7867 0.0357; neighbours 1 H at 1.42 Å, 1 O at 1.64 Å, 1 B at 2.00 Å
H ×1 at 0.8777 0.7537 0.2123; neighbours 1 P at 1.42 Å
H ×1 at 0.4901 0.2283 0.7747; neighbours 1 P at 1.41 Å, 1 K at 2.57 Å
H ×1 at 0.9920 0.9723 0.6608; neighbours 1 O at 0.96 Å
H ×1 at 0.5105 0.7580 0.2586; neighbours 1 P at 1.41 Å, 1 K at 2.74 Å
H ×1 at 0.3431 0.5689 0.8691; neighbours 1 O at 0.97 Å
H ×1 at 0.1371 0.2151 0.7928; neighbours 1 P at 1.42 Å
O ×1 at 0.0418 0.5632 0.7592; neighbours 1 O at 1.42 Å, 1 Ga at 2.02 Å, 1 K at 2.67 Å
O ×1 at 0.7230 0.5111 0.0495; neighbours 1 O at 1.44 Å, 1 Ga at 1.95 Å, 2 K at 2.74–2.93 Å
O ×1 at 0.2672 0.2659 0.4734; neighbours 1 O at 1.33 Å, 1 Ga at 1.90 Å, 1 K at 2.63 Å
O ×1 at 0.9594 0.7881 0.4567; neighbours 1 O at 1.20 Å, 1 K at 3.18 Å
O ×1 at 0.3834 0.6185 0.6287; neighbours 1 O at 1.29 Å, 1 K at 3.04 Å
O ×1 at 0.3003 0.9883 0.1625; neighbours 1 B at 1.49 Å, 1 P at 1.57 Å
O ×1 at 0.1927 0.8418 0.0153; neighbours 1 B at 1.44 Å, 1 P at 1.64 Å, 1 K at 2.92 Å
O ×1 at 0.5069 0.9934 0.3425; neighbours 1 P at 1.52 Å, 1 Ga at 1.83 Å
O ×1 at 0.2337 0.5517 0.6262; neighbours 2 O at 1.29–1.42 Å, 1 K at 3.29 Å
O ×1 at 0.9457 0.1223 0.3486
O ×1 at 0.1228 0.9262 0.6771; neighbours 1 H at 0.96 Å, 1 Ga at 1.76 Å
O ×1 at 0.7406 0.4412 0.3133; neighbours 2 O at 1.42 Å, 1 K at 3.38 Å
O ×1 at 0.5209 0.0111 0.6545; neighbours 1 P at 1.53 Å, 1 Ga at 1.86 Å
O ×1 at 0.8206 0.1358 0.9956; neighbours 1 B at 1.45 Å, 1 P at 1.63 Å, 1 K at 2.87 Å
O ×1 at 0.7083 0.9918 0.8492; neighbours 1 B at 1.50 Å, 1 P at 1.56 Å
O ×1 at 0.6599 0.3942 0.2075; neighbours 2 O at 1.44 Å, 1 K at 2.65 Å
O ×1 at 0.0671 0.3123 0.5489; neighbours 1 O at 1.33 Å, 2 K at 2.73–2.89 Å
O ×1 at 0.7941 0.7319 0.5245; neighbours 1 O at 1.20 Å, 1 K at 2.89 Å
O ×1 at 0.3101 0.4737 0.9601; neighbours 1 H at 0.97 Å, 1 Ga at 1.87 Å, 2 K at 2.70 Å
O ×1 at 0.9616 0.4120 0.2423; neighbours 1 O at 1.42 Å, 1 Ga at 1.96 Å, 1 K at 2.67 Å
Volume 234.5 Å³ per formula unit, formation energy -349 kcal/mol

---

LiGaH3BO5
Space group Cc (No. 9), 44 atoms in the conventional cell
Cell: a = 4.812 Å, b = 8.325 Å, c = 11.827 Å, β = 91.45 °
Li ×4 at 0.9893 0.9985 0.1525; neighbours 4 O at 1.90–1.93 Å
Ga ×4 at 0.4939 0.8332 0.2680; neighbours 4 O at 1.83 Å
B ×4 at 0.4902 0.1650 0.2155; neighbours 3 O at 1.37 Å
H ×4 at 0.6537 0.8892 0.4521; neighbours 1 O at 0.97 Å
H ×4 at 0.5137 0.3842 0.9628; neighbours 1 O at 0.98 Å
H ×4 at 0.1755 0.0488 0.9632; neighbours 1 O at 0.98 Å
O ×4 at 0.0079 0.9953 0.9894; neighbours 2 H at 0.98 Å, 1 Li at 1.93 Å
O ×4 at 0.4883 0.8349 0.4228; neighbours 1 H at 0.97 Å, 1 Ga at 1.83 Å
O ×4 at 0.6283 0.0214 0.2113; neighbours 1 B at 1.37 Å, 1 Ga at 1.83 Å, 1 Li at 1.90 Å
O ×4 at 0.6355 0.3060 0.2172; neighbours 1 B at 1.37 Å, 1 Ga at 1.83 Å, 1 Li at 1.90 Å
O ×4 at 0.2058 0.1670 0.2170; neighbours 1 B at 1.37 Å, 1 Ga at 1.83 Å, 1 Li at 1.90 Å
Volume 118.4 Å³ per formula unit, formation energy -496 kcal/mol